# Relaxed crystal structures (calculated, ±0.03 eV per atom)

### K2Ca2S3O12
Space group P2_12_12_1 (No. 19), 76 atoms in the conventional cell
Cell: a = 10.043 Å, b = 10.252 Å, c = 10.440 Å
K ×4 at 0.8121 0.1684 0.1895; neighbours 11 O at 2.79–3.55 Å
K ×4 at 0.9370 0.4771 0.5648; neighbours 10 O at 2.69–3.54 Å
Ca ×4 at 0.8205 0.8012 0.3405; neighbours 7 O at 2.31–2.91 Å
Ca ×4 at 0.0731 0.1013 0.5922; neighbours 7 O at 2.30–2.97 Å
S ×4 at 0.6299 0.5032 0.7189; neighbours 4 O at 1.46 Å
S ×4 at 0.7432 0.1060 0.5044; neighbours 4 O at 1.46 Å
S ×4 at 0.9822 0.2964 0.8690; neighbours 4 O at 1.47 Å
O ×4 at 0.5785 0.4088 0.8136; neighbours 1 S at 1.48 Å, 1 Ca at 2.40 Å, 2 K at 2.79–2.88 Å
O ×4 at 0.7437 0.5752 0.7738; neighbours 1 S at 1.48 Å, 1 Ca at 2.33 Å, 2 K at 2.83–3.09 Å
O ×4 at 0.5257 0.5965 0.6841; neighbours 1 S at 1.46 Å, 1 Ca at 2.33 Å, 1 K at 2.91 Å
O ×4 at 0.6764 0.4306 0.6055; neighbours 1 S at 1.47 Å, 1 Ca at 2.33 Å, 1 K at 2.69 Å
O ×4 at 0.8798 0.1520 0.4815; neighbours 1 S at 1.47 Å, 1 Ca at 2.32 Å, 2 K at 3.13–3.49 Å
O ×4 at 0.6504 0.1896 0.4328; neighbours 1 S at 1.47 Å, 1 Ca at 2.30 Å, 2 K at 2.74–3.02 Å
O ×4 at 0.7275 0.9712 0.4564; neighbours 1 S at 1.48 Å, 1 Ca at 2.32 Å, 3 K at 2.85–3.55 Å
O ×4 at 0.7094 0.1063 0.6409; neighbours 1 S at 1.46 Å, 1 Ca at 2.31 Å, 1 K at 2.87 Å
O ×4 at 0.5416 0.7998 0.2666; neighbours 1 S at 1.47 Å, 2 Ca at 2.38–2.91 Å, 2 K at 3.07–3.54 Å
O ×4 at 0.4680 0.5800 0.3149; neighbours 1 S at 1.47 Å, 1 Ca at 2.35 Å, 2 K at 2.84–2.96 Å
O ×4 at 0.4187 0.7562 0.4589; neighbours 1 S at 1.47 Å, 1 Ca at 2.39 Å, 2 K at 2.75–2.93 Å
O ×4 at 0.6459 0.6779 0.4337; neighbours 1 S at 1.48 Å, 2 Ca at 2.37–2.97 Å, 1 K at 3.13 Å
Volume 268.7 Å³ per formula unit, formation energy -45.03 eV per formula unit

### K2CaS2O9
Space group P2_1/m (No. 11), 28 atoms in the conventional cell
Cell: a = 6.055 Å, b = 7.070 Å, c = 9.907 Å, β = 105.89 °
K ×4 at 0.3174 0.9974 0.6560; neighbours 9 O at 2.70–3.43 Å
Ca ×2 at 0.8406 0.2500 0.9516; neighbours 9 O at 2.36–2.67 Å
S ×2 at 0.3565 0.2500 0.9971; neighbours 4 O at 1.47 Å
S ×2 at 0.7830 0.2500 0.6372; neighbours 4 O at 1.47 Å
O ×4 at 0.2103 0.0831 0.9971; neighbours 1 S at 1.47 Å, 2 Ca at 2.45 Å
O ×2 at 0.4356 0.2500 0.8685; neighbours 1 S at 1.48 Å, 1 Ca at 2.36 Å, 2 K at 2.70 Å
O ×4 at 0.8048 0.0819 0.7291; neighbours 1 S at 1.48 Å, 1 Ca at 2.46 Å, 2 K at 2.90–3.43 Å
O ×2 at 0.5556 0.2500 0.5330; neighbours 1 S at 1.48 Å, 4 K at 2.78–2.82 Å
O ×2 at 0.4397 0.7500 0.8816; neighbours 1 S at 1.47 Å, 1 Ca at 2.67 Å, 2 K at 2.77 Å
O ×2 at 0.9616 0.2500 0.5616; neighbours 1 S at 1.47 Å, 4 K at 2.76–2.93 Å
O ×2 at 1.0000 0.7500 0.7721; neighbours 1 Ca at 2.64 Å, 2 K at 3.05 Å
Volume 204.0 Å³ per formula unit, formation energy -27.26 eV per formula unit

### KCaZrSbO6
Space group F-43m (No. 216), 40 atoms in the conventional cell
Cell: a = 8.028 Å
K ×4 at 0.7500 0.2500 0.7500; neighbours 12 O at 2.84 Å
Ca ×4 at 0.7500 0.2500 0.2500; neighbours 12 O at 2.84 Å
Zr ×4 at 0.0000 0.5000 0.0000; neighbours 6 O at 2.06 Å
Sb ×4 at 0.0000 0.5000 0.5000; neighbours 6 O at 1.96 Å
O ×24 at 0.2437 0.0000 0.0000; neighbours 1 Sb at 1.96 Å, 1 Zr at 2.06 Å, 2 K at 2.84 Å, 2 Ca at 2.84 Å
Volume 129.3 Å³ per formula unit, formation energy -27.39 eV per formula unit
Same arrangement of atoms: BaSrGdCrO6, BaCeEuWO6, BaLaMnInO6, BaNdDyFeO6